# Crystal structures of SrCoLaFeO6 (calculated, from a machine-learned potential, ±6 kJ/mol)

1) Cm, 111.8 Å³ per formula unit, energy above the lowest 0.0 kJ/mol; a = 9.357 Å, b = 5.394 Å, c = 5.437 Å, β = 125.5 °
   Sr (0.250, 0.500, 0.250): 12 O at 2.52–2.92 Å
   La (0.750, 0.500, 0.752): 12 O at 2.48–2.96 Å
   Fe (0.500, 0.000, 0.500): 6 O at 1.95 Å
   Co (1.000, 0.000, 1.000): 6 O at 1.88 Å
   O (0.478, 0.251, 0.219): 1 Co at 1.89 Å, 1 Fe at 1.96 Å, 2 La at 2.56–2.85 Å, 2 Sr at 2.61–2.80 Å
   O (0.522, 0.743, 0.775): 1 Co at 1.89 Å, 1 Fe at 1.96 Å, 2 La at 2.57–2.84 Å, 2 Sr at 2.60–2.82 Å
   O (0.755, 0.000, 0.718): 1 Co at 1.88 Å, 1 Fe at 1.95 Å, 2 Sr at 2.52–2.92 Å, 2 La at 2.71 Å
   O (0.245, 0.000, 0.292): 1 Co at 1.89 Å, 1 Fe at 1.96 Å, 2 La at 2.48–2.96 Å, 2 Sr at 2.71 Å

2) F-43m, 111.3 Å³ per formula unit, energy above the lowest 4.1 kJ/mol; a = 7.636 Å
   Sr (0.000, 0.500, 0.000): 12 O at 2.70 Å
   La (0.000, 0.000, 0.000): 12 O at 2.70 Å
   Fe (0.250, 0.250, 0.250): 6 O at 1.94 Å
   Co (0.250, 0.750, 0.250): 6 O at 1.88 Å
   O (0.250, 0.504, 0.250): 1 Co at 1.88 Å, 1 Fe at 1.94 Å, 2 La at 2.70 Å, 2 Sr at 2.70 Å

* * *

# Crystal structures of SrCoNdRuO6 (±1.5 kcal/mol)

A) Pc, 119.5 Å³ per formula unit, relative energy 1.0 kcal/mol; a = 5.488 Å, b = 5.602 Å, c = 9.516 Å, β = 125.2 °
   Sr: 12 O at 2.45–3.29 Å
   Nd: 10 O at 2.34–3.27 Å
   Co: 6 O at 2.03–2.08 Å
   Ru: 6 O at 1.94–1.96 Å
   O: 1 Ru at 1.94–1.96 Å, 1 Co at 2.03–2.08 Å, 1 to 2 Nd at 2.34–3.27 Å, 2 Sr at 2.45–3.29 Å
B) P-1, 119.5 Å³ per formula unit, relative energy 0.0 kcal/mol; a = 5.510 Å, b = 5.597 Å, c = 7.749 Å, α = 89.8 °, β = 90.0 °, γ = 89.7 °
   Sr: 10 O at 2.45–3.12 Å
   Nd: 12 O at 2.35–3.33 Å
   Co: 6 O at 2.02–2.09 Å
   Ru: 6 O at 1.94–1.97 Å
   O: 1 Ru at 1.94–1.97 Å, 1 Co at 2.02–2.09 Å, 2 Nd at 2.35–3.33 Å, 1 to 2 Sr at 2.45–3.12 Å

* * *

# Crystal structures of SrCoSmO4 (±5 kJ/mol)

1) Cmcm, 84.0 Å³ per formula unit, relative energy 16.6 kJ/mol
   Sr: 9 O at 2.38–2.66 Å
   Sm: 9 O at 2.32–2.70 Å
   Co: 6 O at 1.87–2.06 Å
   O: 2 Co at 1.87 Å, 2 Sm at 2.46 Å, 2 Sr at 2.56 Å
   O: 1 Co at 2.06 Å, 3 Sm at 2.32–2.70 Å, 2 Sr at 2.66 Å
   O: 1 Co at 1.89 Å, 3 Sr at 2.38–2.66 Å, 2 Sm at 2.65 Å

2) I4mm, 83.9 Å³ per formula unit, relative energy 0.0 kJ/mol
   Sr: 9 O at 2.39–2.66 Å
   Sm: 9 O at 2.31–2.65 Å
   Co: 6 O at 1.88–1.99 Å
   O: 1 Co at 1.97 Å, 1 Sr at 2.39 Å, 4 Sm at 2.65 Å
   O: 1 Co at 1.99 Å, 1 Sm at 2.31 Å, 4 Sr at 2.66 Å
   O: 2 Co at 1.88 Å, 2 Sm at 2.41 Å, 2 Sr at 2.62 Å

* * *

# Crystal structures of SrCrF4 (±0.9 kcal/mol)

A) C2/m, 88.4 Å³ per formula unit, relative energy 4.5 kcal/mol
   Sr: 8 F at 2.45–2.52 Å
   Cr: 4 F at 1.97 Å
   F: 1 Cr at 1.97 Å, 2 Sr at 2.45–2.52 Å
B) I4/mcm, 86.6 Å³ per formula unit, relative energy 0.0 kcal/mol
   Sr: 8 F at 2.48 Å
   Cr: 4 F at 1.97 Å
   F: 1 Cr at 1.97 Å, 2 Sr at 2.48 Å

* * *

# Crystal structures of SrCrO2 (±3 kJ/mol)

1) Cmmm, 53.9 Å³ per formula unit, energy above the lowest 0.0 kJ/mol
   Sr: 8 O at 2.61–2.63 Å
   Cr: 4 O at 1.99 Å
   O: 2 Cr at 1.99 Å, 4 Sr at 2.61–2.63 Å
   O: 2 Cr at 1.99 Å, 4 Sr at 2.62 Å

2) P4/mmm, 54.0 Å³ per formula unit, energy above the lowest 0.2 kJ/mol
   Sr: 8 O at 2.62 Å
   Cr: 4 O at 1.99 Å
   O: 2 Cr at 1.99 Å, 4 Sr at 2.62 Å

* * *

# Crystal structures of SrCu2Nd2O6 (±1.7 kcal/mol)

a) I4mm, 141.2 Å³ per formula unit, relative energy 1.0 kcal/mol; a = 3.815 Å, c = 19.408 Å
   Sr: 9 O at 2.38–2.77 Å
   Nd: 8 to 9 O at 2.17–2.72 Å
   Cu: 5 O at 1.91–2.29 Å
   O: 1 to 2 Cu at 1.91–2.29 Å, 1 to 4 Nd at 2.17–2.72 Å, 0 to 4 Sr at 2.38–2.77 Å
b) I4/mmm, 140.5 Å³ per formula unit, relative energy 0.0 kcal/mol; a = 3.815 Å, c = 19.312 Å
   Sr: 8 O at 2.59 Å
   Nd: 9 O at 2.23–2.76 Å
   Cu: 5 O at 1.91–2.25 Å
   O: 2 to 5 Nd at 2.23–2.76 Å, 1 to 2 Cu at 1.91–2.25 Å, 0 to 2 Sr at 2.59 Å